Relaxed crystal structures (calculated, ±5 kJ/mol per atom)

NaLiW4O12
Space group Amm2 (No. 38), 36 atoms in the conventional cell
Cell: a = 7.536 Å, b = 7.442 Å, c = 7.533 Å
Na ×2 at 0.0000 0.0000 0.9900; neighbours 10 O at 2.43–2.82 Å
Li ×2 at 0.5000 0.0000 0.5144; neighbours 4 O at 2.22–2.24 Å
W ×8 at 0.2507 0.2507 0.7489; neighbours 6 O at 1.91–1.93 Å
O ×8 at 0.2485 0.2925 0.4993; neighbours 2 W at 1.91 Å, 1 Na at 2.43 Å
O ×4 at 0.3004 0.0000 0.2972; neighbours 2 W at 1.93 Å, 1 Li at 2.22 Å
O ×4 at 0.2086 0.0000 0.7124; neighbours 2 W at 1.91 Å, 1 Na at 2.62 Å
O ×4 at 0.0000 0.7944 0.2539; neighbours 2 W at 1.92 Å, 2 Na at 2.51–2.82 Å
O ×4 at 0.5000 0.2027 0.7341; neighbours 2 W at 1.92 Å, 1 Li at 2.24 Å
Volume 211.2 Å³ per formula unit, formation energy -3876 kJ/mol

TbSnGe
Space group Cmcm (No. 63), 12 atoms in the conventional cell
Cell: a = 4.237 Å, b = 16.282 Å, c = 4.022 Å
Tb ×4 at 0.0000 0.0952 0.7500; neighbours 6 Ge at 3.00–3.20 Å, 4 Sn at 3.22–3.30 Å, 6 Tb at 3.69–4.24 Å
Sn ×4 at 0.5000 0.2443 0.7500; neighbours 4 Sn at 2.93 Å, 4 Tb at 3.22–3.30 Å
Ge ×4 at 0.0000 0.4479 0.7500; neighbours 2 Ge at 2.63 Å, 6 Tb at 3.00–3.20 Å
Volume 69.4 Å³ per formula unit, formation energy -213 kJ/mol